Crystal structure (calculated, ±0.05 eV/atom)

### Na2ZnH4Se2O10
Space group P-1 (No. 2), 19 atoms in the conventional cell
Cell: a = 5.514 Å, b = 5.917 Å, c = 7.124 Å, α = 108.29 °, β = 98.67 °, γ = 107.71 °
Na ×2 at 0.3433 0.7193 0.2520; neighbours 8 O at 2.35–2.95 Å
Zn ×1 at 0.0000 0.0000 0.0000; neighbours 6 O at 2.02–2.16 Å
H ×2 at 0.8587 0.8765 0.6105; neighbours 1 O at 0.98 Å
H ×2 at 0.0804 0.1525 0.7024; neighbours 1 O at 0.98 Å
Se ×2 at 0.3294 0.6650 0.7603; neighbours 4 O at 1.62–1.65 Å
O ×2 at 0.0818 0.6597 0.8656; neighbours 1 Se at 1.65 Å, 1 Zn at 2.16 Å, 2 Na at 2.50–2.77 Å
O ×2 at 0.5993 0.7719 0.9494; neighbours 1 Se at 1.65 Å, 1 Zn at 2.12 Å, 2 Na at 2.79–2.95 Å
O ×2 at 0.3490 0.8315 0.6174; neighbours 1 Se at 1.62 Å, 2 Na at 2.46 Å
O ×2 at 0.2862 0.3668 0.6280; neighbours 1 Se at 1.64 Å, 1 Na at 2.35 Å
O ×2 at 0.9282 0.0404 0.7284; neighbours 2 H at 0.98 Å, 1 Zn at 2.02 Å, 1 Na at 2.35 Å
Volume 202.3 Å³ per formula unit, formation energy -1.347 eV/atom